# Crystal structures (computed, ±1.2 kcal/mol per atom)

### ZrH5S3O14
Space group P-1 (No. 2), 46 atoms in the conventional cell
Cell: a = 5.040 Å, b = 8.394 Å, c = 12.467 Å, α = 90.50 °, β = 90.05 °, γ = 93.82 °
Zr ×2 at 0.7882 0.8917 0.8236
H ×2 at 0.3836 0.6658 0.5363
H ×2 at 0.2577 0.8367 0.5207
H ×2 at 0.3831 0.7423 0.4182
H ×2 at 0.0306 0.4445 0.7805
H ×2 at 0.2400 0.4783 0.9238
S ×2 at 0.7543 0.6016 0.7030
S ×2 at 0.3002 0.0589 0.6763
S ×2 at 0.2896 0.7880 0.0026
O ×2 at 0.9353 0.7474 0.6887
O ×2 at 0.5752 0.5680 0.6157
O ×2 at 0.9129 0.4569 0.7127
O ×2 at 0.6246 0.6384 0.8066
O ×2 at 0.2505 0.0055 0.5673
O ×2 at 0.0505 0.0522 0.7396
O ×2 at 0.4294 0.2173 0.6824
O ×2 at 0.4734 0.9426 0.7308
O ×2 at 0.1011 0.8283 0.9157
O ×2 at 0.7720 0.1185 0.9017
O ×2 at 0.2627 0.6204 0.0246
O ×2 at 0.5578 0.8406 0.9648
O ×2 at 0.1930 0.3941 0.8696
O ×2 at 0.2787 0.7282 0.4867
Volume 263.1 Å³ per formula unit, formation energy -832 kcal/mol

### MgCo4As4S4
Space group P1 (No. 1), 13 atoms in the conventional cell
Cell: a = 5.692 Å, b = 5.756 Å, c = 6.022 Å, α = 88.38 °, β = 85.11 °, γ = 88.61 °
Mg ×1 at 0.9662 0.2288 0.8903
Co ×1 at 0.4583 0.0177 0.4853
Co ×1 at 0.9908 0.5362 0.4846
Co ×1 at 0.9847 0.8025 0.0888
Co ×1 at 0.4967 0.5088 0.9883
As ×1 at 0.3537 0.8856 0.8750
As ×1 at 0.5791 0.1118 0.1128
As ×1 at 0.3688 0.4006 0.6188
As ×1 at 0.6027 0.6495 0.3428
S ×1 at 0.8262 0.1515 0.5335
S ×1 at 0.1064 0.9086 0.4036
S ×1 at 0.1489 0.4588 0.1485
S ×1 at 0.8200 0.6491 0.8134
Volume 196.4 Å³ per formula unit, formation energy -111 kcal/mol

### BaCuS2
Space group P4/mmm (No. 123), 4 atoms in the conventional cell
Cell: a = 4.714 Å, c = 4.271 Å
Ba ×1 at 0.5000 0.5000 0.5000
Cu ×1 at 0.0000 0.0000 0.0000
S ×2 at 0.0000 0.5000 0.0000
Volume 94.9 Å³ per formula unit, formation energy -115 kcal/mol